Crystal structures (computed, ±1.2 kcal/mol per atom)

Ce2TeSe
Space group P4/mmm (No. 123), 4 atoms in the conventional cell
Cell: a = 4.356 Å, c = 6.163 Å
Ce ×1 at 0.5000 0.5000 0.0000; neighbours 4 Te at 3.08 Å, 2 Se at 3.08 Å
Ce ×1 at 0.0000 0.0000 0.5000; neighbours 4 Se at 3.08 Å, 2 Te at 3.08 Å
Te ×1 at 0.0000 0.0000 0.0000; neighbours 6 Ce at 3.08 Å
Se ×1 at 0.5000 0.5000 0.5000; neighbours 6 Ce at 3.08 Å
Volume 116.9 Å³ per formula unit, formation energy −174 kcal/mol
Same arrangement of atoms: MgCdS2, LiDyS2, ThUN2, NaLiCl2

---

TlCeSe2
Space group C2/m (No. 12), 16 atoms in the conventional cell
Cell: a = 7.698 Å, b = 9.647 Å, c = 6.139 Å, β = 112.63 °
Ce ×4 at 0.6968 0.0000 0.3683; neighbours 7 Se at 2.95–3.43 Å
Tl ×4 at 0.0000 0.7784 0.0000; neighbours 6 Se at 2.88–3.45 Å
Se ×4 at 0.0000 0.7906 0.5000; neighbours 4 Ce at 2.95–3.43 Å, 2 Tl at 3.07 Å
Se ×4 at 0.7706 0.5000 0.1194; neighbours 4 Tl at 2.88–3.45 Å, 3 Ce at 3.04–3.10 Å
Volume 105.2 Å³ per formula unit, formation energy −132 kcal/mol

---

Ce2USe4
Space group I-42d (No. 122), 28 atoms in the conventional cell
Cell: a = 8.850 Å, c = 8.817 Å
Ce ×8 at 0.1260 0.2500 0.1250; neighbours 8 Se at 2.99–3.16 Å
U ×4 at 0.5000 0.0000 0.2500; neighbours 8 Se at 2.98–3.11 Å
Se ×16 at 0.3252 0.5749 0.7030; neighbours 2 U at 2.98–3.11 Å, 4 Ce at 2.99–3.16 Å
Volume 172.6 Å³ per formula unit, formation energy −325 kcal/mol
Same arrangement of atoms: PbSm2Se4, EuGd2S4, Tb2EuS4, Rb2BaCl4

---

YbCeSe3
Space group Cmcm (No. 63), 20 atoms in the conventional cell
Cell: a = 4.025 Å, b = 13.061 Å, c = 9.865 Å
Yb ×4 at 0.5000 0.5000 0.0000; neighbours 6 Se at 2.71–2.82 Å
Ce ×4 at 0.5000 0.2483 0.7500; neighbours 8 Se at 2.92–3.36 Å
Se ×4 at 0.5000 0.4140 0.2500; neighbours 2 Yb at 2.71 Å, 2 Ce at 2.92 Å
Se ×8 at 0.0000 0.3562 0.5614; neighbours 2 Yb at 2.82 Å, 3 Ce at 3.08–3.36 Å
Volume 129.7 Å³ per formula unit, formation energy −240 kcal/mol

---

Ce2Si7
Space group Cmmm (No. 65), 18 atoms in the conventional cell
Cell: a = 7.123 Å, b = 9.908 Å, c = 4.475 Å
Ce ×4 at 0.0000 0.2017 0.5000; neighbours 14 Si at 3.00–3.22 Å, 5 Ce at 3.69–4.47 Å
Si ×2 at 0.0000 0.0000 0.0000; neighbours 4 Si at 2.56 Å, 4 Ce at 3.00 Å
Si ×8 at 0.6907 0.8684 0.0000; neighbours 5 Si at 2.49–2.61 Å, 4 Ce at 3.09–3.22 Å
Si ×4 at 0.6734 0.0000 0.5000; neighbours 5 Si at 2.47–2.59 Å, 4 Ce at 3.07–3.20 Å
Volume 157.9 Å³ per formula unit, formation energy −67 kcal/mol

---

CeSi5
Space group Immm (No. 71), 12 atoms in the conventional cell
Cell: a = 3.758 Å, b = 6.032 Å, c = 9.225 Å
Ce ×2 at 0.5000 0.5000 0.5000; neighbours 14 Si at 3.02–3.25 Å, 2 Ce at 3.76 Å
Si ×8 at 0.5000 0.3040 0.1724; neighbours 3 Si at 2.36–2.45 Å, 3 Ce at 3.07–3.25 Å
Si ×2 at 0.0000 0.5000 0.0000; neighbours 2 Ce at 3.02 Å
Volume 104.6 Å³ per formula unit, formation energy −31 kcal/mol